## Relaxed crystal structure (computed, ±0.07 eV per atom)

U3Ta
Space group Cmcm (No. 63), 16 atoms in the conventional cell
Cell: a = 5.887 Å, b = 10.775 Å, c = 5.249 Å
U ×4 at 0.5000 0.2163 0.7500
U ×8 at 0.7741 0.4250 0.7500
Ta ×4 at 0.5000 0.3432 0.2500
Volume 83.2 Å³ per formula unit, formation energy 0.91 eV per formula unit